# Crystal structure (calculated, machine-learned potential, ±3 kJ/mol per atom)

### LaWBO6
Space group P2_1 (No. 4), 18 atoms in the conventional cell
Cell: a = 6.007 Å, b = 4.067 Å, c = 9.444 Å, β = 99.99 °
La ×2 at 0.6445 0.5597 0.6971; neighbours 10 O at 2.43–3.11 Å
B ×2 at 0.8833 0.9763 0.5016; neighbours 3 O at 1.32–1.39 Å
W ×2 at 0.7883 0.4953 0.1448; neighbours 5 O at 1.76–2.30 Å
O ×2 at 0.5610 0.5698 0.2470; neighbours 1 W at 1.83 Å, 2 La at 2.45–2.52 Å
O ×2 at 0.7299 0.5724 0.9584; neighbours 1 W at 1.76 Å, 1 La at 2.43 Å
O ×2 at 0.2164 0.5602 0.8409; neighbours 2 W at 1.78–2.30 Å, 1 La at 3.11 Å
O ×2 at 0.9242 0.0757 0.7695; neighbours 1 W at 1.81 Å, 2 La at 2.60–2.70 Å
O ×2 at 0.6749 0.0775 0.5058; neighbours 1 B at 1.32 Å, 3 La at 2.47–2.80 Å
O ×2 at 0.9362 0.6496 0.5344; neighbours 2 B at 1.38 Å, 1 La at 2.55 Å
Volume 113.6 Å³ per formula unit, formation energy -2531 kJ/mol